# Crystal structures (computed, ±5 kJ/mol per atom)

C12H5N18
Space group P-1 (No. 2), 70 atoms in the conventional cell
Cell: a = 4.828 Å, b = 8.457 Å, c = 16.284 Å, α = 104.40 °, β = 93.68 °, γ = 91.46 °
H ×2 at 0.4786 0.9424 0.5832; neighbours 1 N at 1.02 Å
H ×2 at 0.2590 0.8218 0.6294; neighbours 1 N at 1.02 Å
H ×2 at 0.8009 0.6267 0.6182; neighbours 1 N at 1.02 Å
H ×2 at 0.7980 0.4452 0.9162; neighbours 1 N at 1.02 Å
H ×2 at 0.4897 0.3204 0.8779; neighbours 1 N at 1.03 Å
C ×2 at 0.7231 0.9867 0.8395; neighbours 3 N at 1.33–1.38 Å
C ×2 at 0.5306 0.8455 0.9287; neighbours 3 N at 1.32–1.38 Å
C ×2 at 0.3362 0.8227 0.7872; neighbours 3 N at 1.31–1.39 Å
C ×2 at 0.1256 0.6716 0.8754; neighbours 3 N at 1.31–1.38 Å
C ×2 at 0.9529 0.6530 0.7406; neighbours 3 N at 1.33–1.37 Å
C ×2 at 0.5491 0.4769 0.6638; neighbours 3 N at 1.33–1.38 Å
C ×2 at 0.2062 0.3307 0.5729; neighbours 3 N at 1.32–1.40 Å
C ×2 at 0.9898 0.1426 0.7668; neighbours 3 N at 1.33–1.37 Å
C ×2 at 0.9097 0.1551 0.6292; neighbours 3 N at 1.31–1.39 Å
C ×2 at 0.8409 0.1796 0.4932; neighbours 3 N at 1.31–1.36 Å
C ×2 at 0.7188 0.6878 0.2811; neighbours 3 N at 1.32–1.38 Å
C ×2 at 0.3327 0.6883 0.0067; neighbours 3 N at 1.31–1.37 Å
N ×2 at 0.5300 0.9243 0.7751; neighbours 2 C at 1.31–1.35 Å
N ×2 at 0.7271 0.9509 0.9178; neighbours 2 C at 1.33–1.38 Å
N ×2 at 0.3277 0.7813 0.8641; neighbours 3 C at 1.38 Å
N ×2 at 0.1476 0.7542 0.7241; neighbours 2 C at 1.33 Å
N ×2 at 0.1275 0.6243 0.9465; neighbours 2 C at 1.31–1.35 Å
N ×2 at 0.9277 0.6120 0.8135; neighbours 2 C at 1.33 Å
N ×2 at 0.7701 0.5875 0.6716; neighbours 1 H at 1.02 Å, 2 C at 1.37 Å
N ×2 at 0.4920 0.4222 0.7310; neighbours 2 C at 1.33 Å
N ×2 at 0.4198 0.4386 0.5860; neighbours 2 C at 1.33 Å
N ×2 at 0.0611 0.2860 0.4989; neighbours 2 C at 1.32–1.36 Å
N ×2 at 0.1349 0.2649 0.6401; neighbours 3 C at 1.38–1.40 Å
N ×2 at 0.2112 0.2512 0.7821; neighbours 2 C at 1.32–1.36 Å
N ×2 at 0.9385 0.0865 0.8365; neighbours 2 C at 1.33–1.37 Å
N ×2 at 0.8393 0.0934 0.6930; neighbours 2 C at 1.33 Å
N ×2 at 0.7608 0.1131 0.5563; neighbours 2 C at 1.31–1.36 Å
N ×2 at 0.6904 0.1338 0.4206; neighbours 2 H at 1.02 Å, 1 C at 1.31 Å
N ×2 at 0.4668 0.1971 0.9986; neighbours 2 C at 1.32–1.37 Å
N ×2 at 0.3499 0.6375 0.0767; neighbours 2 H at 1.02 Å, 1 C at 1.31 Å
Volume 321.1 Å³ per formula unit, formation energy 621 kJ/mol

K2ZnCl4
Space group Pna2_1 (No. 33), 84 atoms in the conventional cell
Cell: a = 26.477 Å, b = 12.216 Å, c = 7.157 Å
K ×4 at 0.1681 0.1883 0.2810; neighbours 8 Cl at 3.14–3.38 Å
K ×4 at 0.9584 0.9174 0.2172; neighbours 8 Cl at 3.11–3.95 Å
K ×4 at 0.7912 0.5809 0.2783; neighbours 6 Cl at 3.06–3.26 Å
K ×4 at 0.3338 0.3156 0.2669; neighbours 8 Cl at 3.07–3.38 Å
K ×4 at 0.8796 0.4180 0.7276; neighbours 7 Cl at 3.06–3.98 Å
K ×4 at 0.9994 0.6894 0.7012; neighbours 8 Cl at 3.09–3.33 Å
Zn ×4 at 0.7405 0.4152 0.7672; neighbours 4 Cl at 2.24–2.29 Å
Zn ×4 at 0.4288 0.9203 0.2448; neighbours 4 Cl at 2.24–2.30 Å
Zn ×4 at 0.0965 0.9161 0.2228; neighbours 4 Cl at 2.23–2.28 Å
Cl ×4 at 0.8208 0.0602 0.6795; neighbours 1 Zn at 2.23 Å, 3 K at 3.06–3.34 Å
Cl ×4 at 0.0092 0.5513 0.3316; neighbours 1 Zn at 2.24 Å, 3 K at 3.06–3.15 Å
Cl ×4 at 0.2788 0.1393 0.4956; neighbours 1 Zn at 2.29 Å, 4 K at 3.07–3.36 Å
Cl ×4 at 0.5552 0.4232 0.1670; neighbours 1 Zn at 2.28 Å, 5 K at 3.21–3.95 Å
Cl ×4 at 0.8891 0.6436 0.5091; neighbours 1 Zn at 2.30 Å, 4 K at 3.17–3.27 Å
Cl ×4 at 0.4291 0.3585 0.0069; neighbours 1 Zn at 2.26 Å, 4 K at 3.13–3.70 Å
Cl ×4 at 0.8863 0.4236 0.1718; neighbours 1 Zn at 2.27 Å, 5 K at 3.18–3.98 Å
Cl ×4 at 0.2814 0.9262 0.8390; neighbours 1 Zn at 2.28 Å, 4 K at 3.16–3.38 Å
Cl ×4 at 0.5667 0.7103 0.0176; neighbours 1 Zn at 2.27 Å, 4 K at 3.13–3.56 Å
Cl ×4 at 0.7450 0.7864 0.4859; neighbours 1 Zn at 2.25 Å, 3 K at 3.14–3.16 Å
Cl ×4 at 0.0812 0.2949 0.5179; neighbours 1 Zn at 2.25 Å, 3 K at 3.12–3.14 Å
Cl ×4 at 0.3414 0.5662 0.1925; neighbours 1 Zn at 2.24 Å, 3 K at 3.11–3.31 Å
Volume 192.9 Å³ per formula unit, formation energy −1324 kJ/mol


# Crystal structure (±1.2 kcal/mol per atom)

### CeH8P3O7
Space group P-1 (No. 2), 38 atoms in the conventional cell
Cell: a = 7.099 Å, b = 7.952 Å, c = 8.707 Å, α = 110.12 °, β = 97.65 °, γ = 105.47 °
Ce ×2 at 0.3464 0.1843 0.1279; neighbours 8 O at 2.42–2.56 Å
P ×2 at 0.8510 0.1922 0.2735; neighbours 2 H at 1.40 Å, 2 O at 1.50 Å
P ×2 at 0.0301 0.7962 0.2093; neighbours 2 H at 1.40 Å, 2 O at 1.51 Å
P ×2 at 0.4677 0.3145 0.5928; neighbours 2 H at 1.40 Å, 2 O at 1.50 Å
H ×2 at 0.8677 0.3838 0.3290; neighbours 1 P at 1.40 Å
H ×2 at 0.8471 0.1529 0.4180; neighbours 1 P at 1.40 Å
H ×2 at 0.0435 0.6361 0.2380; neighbours 1 P at 1.40 Å
H ×2 at 0.0417 0.9265 0.3703; neighbours 1 P at 1.40 Å
H ×2 at 0.4488 0.1508 0.6259; neighbours 1 P at 1.40 Å
H ×2 at 0.2741 0.3303 0.5848; neighbours 1 P at 1.41 Å
H ×2 at 0.6873 0.2896 0.9660; neighbours 1 O at 0.98 Å
H ×2 at 0.6699 0.4930 0.0439; neighbours 1 O at 0.97 Å
O ×2 at 0.0339 0.1637 0.2140; neighbours 1 P at 1.50 Å, 1 Ce at 2.42 Å
O ×2 at 0.6517 0.0713 0.1439; neighbours 1 P at 1.52 Å, 2 Ce at 2.54–2.56 Å
O ×2 at 0.2147 0.8728 0.1533; neighbours 1 P at 1.51 Å, 1 Ce at 2.50 Å
O ×2 at 0.8249 0.7434 0.0965; neighbours 1 P at 1.51 Å, 1 Ce at 2.48 Å
O ×2 at 0.6170 0.4819 0.7404; neighbours 1 P at 1.50 Å, 1 Ce at 2.43 Å
O ×2 at 0.5094 0.2775 0.4209; neighbours 1 P at 1.51 Å, 1 Ce at 2.42 Å
O ×2 at 0.6317 0.3682 0.0483; neighbours 2 H at 0.97 Å, 1 Ce at 2.49 Å
Volume 215.4 Å³ per formula unit, formation energy -686 kcal/mol